## Relaxed crystal structure (calculated, from a machine-learned potential, ±5 kJ/mol per atom)

Eu3Lu
Space group P6_3/mmc (No. 194), 8 atoms in the conventional cell
Cell: a = 7.726 Å, c = 6.221 Å
Eu ×6 at 0.6587 0.8294 0.2500; neighbours 8 Eu at 3.77–3.96 Å, 4 Lu at 3.80–3.86 Å
Lu ×2 at 0.6667 0.3333 0.2500; neighbours 12 Eu at 3.80–3.86 Å
Volume 160.8 Å³ per formula unit, formation energy 57 kJ/mol
Same arrangement of atoms: MgSn3, NaMg3, Rb3K, Y3In